Crystal structures of UB4H16 (calculated, machine-learned potential, ±3 kcal/mol)

A) Cmcm, 180.1 Å³ per formula unit, relative energy 2.9 kcal/mol
   U: 14 H at 2.27–2.41 Å, 6 B at 2.50–2.82 Å
   B: 4 H at 1.19–1.24 Å, 1 to 2 U at 2.50–2.82 Å
   H: 1 B at 1.19–1.24 Å, 0 to 1 U at 2.27–2.41 Å

B) P4_32_12, 175.6 Å³ per formula unit, relative energy 0.0 kcal/mol
   U: 14 H at 2.25–2.44 Å, 6 B at 2.48–2.84 Å
   B: 4 H at 1.19–1.24 Å, 1 to 2 U at 2.48–2.84 Å
   H: 1 B at 1.19–1.24 Å, 0 to 1 U at 2.25–2.44 Å